# Relaxed crystal structures (calculated, machine-learned potential, ±0.07 eV/atom)

NpPd3
Space group P6_3/mmc (No. 194), 16 atoms in the conventional cell
Cell: a = 5.770 Å, c = 9.530 Å
Np ×2 at 0.0000 0.0000 0.5000
Np ×2 at 0.3333 0.6667 0.2500
Pd ×6 at 0.5000 0.5000 0.5000
Pd ×6 at 0.8268 0.6536 0.2500
Volume 68.7 Å³ per formula unit, formation energy -0.689 eV/atom
Same arrangement of atoms: HfPt3, TiNi3, TiPd3, TiPt3

---

H7N2SO4
Space group P-1 (No. 2), 28 atoms in the conventional cell
Cell: a = 5.556 Å, b = 5.579 Å, c = 8.440 Å, α = 73.89 °, β = 72.46 °, γ = 65.87 °
H ×2 at 0.1874 0.1954 0.0367
H ×2 at 0.2459 0.0096 0.8898
H ×2 at 0.0617 0.3413 0.8629
H ×2 at 0.3937 0.2344 0.8520
H ×2 at 0.7582 0.1874 0.5767
H ×2 at 0.8738 0.1819 0.3659
H ×2 at 0.7794 0.9280 0.4959
S ×2 at 0.3736 0.4105 0.2769
N ×2 at 0.8668 0.0681 0.4851
N ×2 at 0.2198 0.1927 0.9111
O ×2 at 0.3424 0.3183 0.4613
O ×2 at 0.6579 0.2920 0.1918
O ×2 at 0.2940 0.7055 0.2400
O ×2 at 0.1961 0.3341 0.2168
Volume 112.0 Å³ per formula unit, formation energy -0.882 eV/atom